## Relaxed crystal structures (calculated, ±0.03 eV/atom)

YbBO3
Space group Cmcm (No. 63), 20 atoms in the conventional cell
Cell: a = 3.493 Å, b = 8.322 Å, c = 8.057 Å
Yb ×4 at 0.0000 0.5000 0.0000; neighbours 8 O at 2.24–3.13 Å
B ×4 at 0.0000 0.2190 0.7500; neighbours 3 O at 1.36–1.38 Å
O ×4 at 0.0000 0.3827 0.7500; neighbours 1 B at 1.36 Å, 2 Yb at 2.24 Å
O ×8 at 0.0000 0.1370 0.6010; neighbours 1 B at 1.38 Å, 3 Yb at 2.24–3.13 Å
Volume 58.6 Å³ per formula unit, formation energy -3.283 eV/atom

Zn3B2O6
Space group P-1 (No. 2), 44 atoms in the conventional cell
Cell: a = 6.295 Å, b = 8.231 Å, c = 9.998 Å, α = 89.87 °, β = 89.86 °, γ = 73.20 °
Zn ×2 at 0.6077 0.0671 0.8437; neighbours 4 O at 1.93–2.01 Å
Zn ×2 at 0.9795 0.7210 0.3401; neighbours 4 O at 1.94–2.00 Å
Zn ×2 at 0.0606 0.2830 0.1779; neighbours 4 O at 1.92–1.95 Å
Zn ×2 at 0.4841 0.7106 0.4180; neighbours 4 O at 1.92–1.99 Å
Zn ×2 at 0.7500 0.4012 0.9230; neighbours 4 O at 1.91–1.96 Å
Zn ×2 at 0.2772 0.8947 0.6766; neighbours 4 O at 1.93–2.00 Å
B ×2 at 0.8360 0.9329 0.5870; neighbours 3 O at 1.38 Å
B ×2 at 0.8393 0.8999 0.0837; neighbours 3 O at 1.37 Å
B ×2 at 0.3171 0.4139 0.8249; neighbours 3 O at 1.37 Å
B ×2 at 0.6573 0.5780 0.6735; neighbours 3 O at 1.37 Å
O ×2 at 0.2796 0.4062 0.1970; neighbours 1 B at 1.37 Å, 2 Zn at 1.94 Å
O ×2 at 0.6689 0.0075 0.1559; neighbours 1 B at 1.38 Å, 2 Zn at 1.93–2.01 Å
O ×2 at 0.4738 0.2828 0.3920; neighbours 1 B at 1.37 Å, 2 Zn at 1.92 Å
O ×2 at 0.7288 0.4233 0.6105; neighbours 1 B at 1.38 Å, 2 Zn at 1.94–1.99 Å
O ×2 at 0.8051 0.4477 0.1051; neighbours 1 B at 1.37 Å, 2 Zn at 1.91 Å
O ×2 at 0.3179 0.9365 0.3494; neighbours 1 B at 1.38 Å, 2 Zn at 1.97 Å
O ×2 at 0.7398 0.6152 0.3037; neighbours 1 B at 1.37 Å, 2 Zn at 1.94–1.98 Å
O ×2 at 0.9978 0.1784 0.3399; neighbours 1 B at 1.38 Å, 2 Zn at 1.93–2.00 Å
O ×2 at 0.5035 0.3089 0.8842; neighbours 1 B at 1.38 Å, 2 Zn at 1.95 Å
O ×2 at 0.1697 0.0955 0.0535; neighbours 1 B at 1.37 Å, 2 Zn at 1.93–1.95 Å
O ×2 at 0.0089 0.7853 0.1493; neighbours 1 B at 1.37 Å, 2 Zn at 1.96–2.00 Å
O ×2 at 0.1716 0.0859 0.5495; neighbours 1 B at 1.38 Å, 2 Zn at 1.94–1.98 Å
Volume 124.0 Å³ per formula unit, formation energy -2.249 eV/atom

Zn4B2O7
Space group C2 (No. 5), 78 atoms in the conventional cell
Cell: a = 14.103 Å, b = 8.200 Å, c = 9.787 Å, β = 116.76 °
Zn ×4 at 0.8962 0.5411 0.3327; neighbours 4 O at 1.90–1.99 Å
Zn ×4 at 0.0830 0.7702 0.3569; neighbours 4 O at 1.86–2.14 Å
Zn ×4 at 0.3720 0.4464 0.3385; neighbours 4 O at 1.89–2.01 Å
Zn ×4 at 0.8682 0.4220 0.7948; neighbours 3 O at 1.82–1.91 Å
Zn ×4 at 0.0830 0.2264 0.8389; neighbours 4 O at 1.91–1.98 Å
Zn ×4 at 0.3553 0.5652 0.8306; neighbours 4 O at 1.88–2.11 Å
B ×4 at 0.7624 0.4917 0.9953; neighbours 3 O at 1.37 Å
B ×2 at 0.0000 0.8302 0.0000; neighbours 2 O at 1.26 Å
B ×4 at 0.7621 0.5092 0.4961; neighbours 3 O at 1.36–1.38 Å
B ×2 at 0.0000 0.2394 0.5000; neighbours 3 O at 1.37 Å
O ×4 at 0.0579 0.7568 0.6780; neighbours 3 Zn at 1.86–1.90 Å
O ×4 at 0.8453 0.4383 0.1279; neighbours 1 B at 1.37 Å, 2 Zn at 1.96–1.99 Å
O ×4 at 0.0699 0.8355 0.1371; neighbours 1 B at 1.26 Å, 2 Zn at 2.11–2.14 Å
O ×4 at 0.6757 0.5694 0.9963; neighbours 1 B at 1.38 Å, 2 Zn at 1.93–1.98 Å
O ×4 at 0.2379 0.4710 0.1441; neighbours 1 B at 1.37 Å, 2 Zn at 1.89–2.00 Å
O ×4 at 0.8431 0.5673 0.6302; neighbours 1 B at 1.38 Å, 2 Zn at 1.91–1.94 Å
O ×4 at 0.6814 0.4222 0.5041; neighbours 1 B at 1.38 Å, 2 Zn at 1.94–2.01 Å
O ×4 at 0.0596 0.1567 0.6338; neighbours 1 B at 1.37 Å, 2 Zn at 1.93–1.97 Å
O ×4 at 0.2340 0.5358 0.6386; neighbours 1 B at 1.36 Å, 2 Zn at 1.90–1.98 Å
O ×2 at 0.0000 0.4074 0.5000; neighbours 1 B at 1.38 Å, 2 Zn at 1.97 Å
O ×4 at 0.0546 0.2345 0.1693; neighbours 3 Zn at 1.82–1.91 Å
Volume 168.4 Å³ per formula unit, formation energy -2.077 eV/atom